Lowest-energy products of mixtures of solids, 0 K (computed, machine-learned potential)

3 SiCl4 + 4 Lu -> 3 Si + 4 LuCl3   -17.31 ± 0.4 eV
4 ReF7 + 7 Ti -> 4 Re + 7 TiF4   -59.69 ± 0.8 eV
RuF3 + Ce -> Ru + CeF3   -11.13 ± 0.1 eV
GaCl3 + EuCl3: no products of lower energy found
Yb2S3 + Lu2S3: no products of lower energy found
Nd2O3 + 2 Pm -> 2 Nd + Pm2O3   -0.29 ± 0.14 eV